Polymorphs of RbHS (computed, machine-learned potential, ±7 meV/atom)

a) P2_1/m, 76.3 Å³ per formula unit, relative energy 0 meV/atom; a = 4.517 Å, b = 5.067 Å, c = 6.800 Å, β = 101.3 °
   Rb (0.232, 0.250, 0.262): 6 S at 3.36–3.45 Å
   H (0.522, 0.250, 0.896): 1 S at 1.34 Å
   S (0.263, 0.250, 0.759): 1 H at 1.34 Å, 6 Rb at 3.36–3.45 Å
b) Cm, 76.2 Å³ per formula unit, relative energy 3 meV/atom; a = 7.310 Å, b = 5.111 Å, c = 4.488 Å, β = 114.5 °
   Rb (0.833, 0.500, 0.664): 6 S at 3.39–3.42 Å
   H (0.467, 0.500, 0.038): 1 S at 1.34 Å
   S (0.330, 0.500, 0.166): 1 H at 1.34 Å, 6 Rb at 3.39–3.42 Å

Polymorphs of RbHSeO4 (±5 kJ/mol)

1) P2_12_12_1, 108.6 Å³ per formula unit, energy above the lowest 0.0 kJ/mol
   Rb: 10 O at 2.89–3.58 Å
   H: 1 O at 1.01 Å
   Se: 4 O at 1.61–1.72 Å
   O: 1 Se at 1.61–1.72 Å, 2 to 3 Rb at 2.89–3.58 Å, 0 to 1 H at 1.01 Å

2) P1, 109.0 Å³ per formula unit, energy above the lowest 0.5 kJ/mol
   Rb: 10 O at 2.82–3.45 Å
   H: 1 O at 1.01 Å
   Se: 4 O at 1.61–1.72 Å
   O: 1 Se at 1.61–1.72 Å, 2 to 3 Rb at 2.82–3.45 Å, 0 to 1 H at 1.01 Å

Polymorphs of RbHoMo2O8 (±7 meV/atom)

1) C2/c, 157.4 Å³ per formula unit, energy above the lowest 0 meV/atom; a = 10.570 Å, b = 10.288 Å, c = 7.643 Å, β = 130.8 °
   Rb (0.000, 0.194, 0.250): 12 O at 2.78–3.23 Å
   Ho (0.000, 0.769, 0.250): 8 O at 2.25–2.61 Å
   Mo (0.805, 0.499, 0.262): 6 O at 1.74–2.41 Å
   O (0.812, 0.422, 0.066): 2 Mo at 1.74–2.41 Å, 2 Rb at 2.78 Å
   O (0.270, 0.659, 0.373): 1 Mo at 1.82 Å, 2 Ho at 2.37–2.61 Å, 1 Rb at 3.15 Å
   O (0.025, 0.608, 0.470): 2 Mo at 1.96–2.09 Å, 1 Ho at 2.25 Å, 1 Rb at 3.08 Å
   O (0.627, 0.424, 0.196): 1 Mo at 1.77 Å, 1 Ho at 2.29 Å, 2 Rb at 2.99–3.23 Å

2) Pbcn, 189.8 Å³ per formula unit, energy above the lowest 3 meV/atom; a = 5.063 Å, b = 18.906 Å, c = 7.933 Å
   Rb (0.500, 0.727, 0.250): 10 O at 2.80–3.65 Å
   Ho (0.500, 0.495, 0.250): 8 O at 2.27–2.48 Å
   Mo (0.523, 0.097, 0.013): 6 O at 1.72–2.73 Å
   O (0.602, 0.182, 0.480): 1 Mo at 1.72 Å, 3 Rb at 2.80–3.65 Å
   O (0.768, 0.404, 0.335): 1 Mo at 1.76 Å, 1 Ho at 2.29 Å, 1 Rb at 3.62 Å
   O (0.750, 0.467, 0.004): 2 Mo at 1.85–2.71 Å, 2 Ho at 2.39–2.48 Å
   O (0.742, 0.090, 0.189): 2 Mo at 1.78–2.73 Å, 1 Ho at 2.27 Å, 1 Rb at 2.95 Å

Polymorphs of RbI (±1.3 kJ/mol)

A) Fm-3m, 96.1 Å³ per formula unit, relative energy 0.0 kJ/mol
   Rb: 6 I at 3.63 Å
   I: 6 Rb at 3.63 Å
B) Pm-3m, 81.6 Å³ per formula unit, relative energy 3.3 kJ/mol
   Rb: 8 I at 3.76 Å
   I: 8 Rb at 3.76 Å

Polymorphs of RbI3O9 (±7 meV/atom)

A) P-1, 218.1 Å³ per formula unit, relative energy 0 meV/atom; a = 6.895 Å, b = 7.213 Å, c = 18.729 Å, α = 80.7 °, β = 88.0 °, γ = 71.6 °
   Rb: 9 to 11 O at 2.74–3.59 Å
   I: 3 to 4 O at 1.76–2.31 Å, 0 to 1 I at 3.28 Å
   O: 0 to 2 I at 1.76–2.31 Å, 0 to 2 Rb at 2.74–3.59 Å, 0 to 1 O at 1.21 Å

B) P-1, 211.2 Å³ per formula unit, relative energy 125 meV/atom; a = 8.063 Å, b = 8.098 Å, c = 8.150 Å, α = 77.5 °, β = 64.9 °, γ = 61.3 °
   Rb: 11 O at 2.80–3.75 Å
   I: 3 to 4 O at 1.78–2.43 Å
   O: 1 to 2 I at 1.78–2.43 Å, 1 to 2 Rb at 2.80–3.75 Å, 0 to 1 O at 1.47 Å

Polymorphs of RbInBr3 (±0.8 kcal/mol)

1) R-3, 177.1 Å³ per formula unit, relative energy 0.0 kcal/mol
   Rb: 9 Br at 3.42–4.19 Å
   In: 6 Br at 2.67 Å
   In: 6 Br at 3.15 Å
   Br: 2 In at 2.67–3.15 Å, 3 Rb at 3.42–4.19 Å
2) P4mm, 173.5 Å³ per formula unit, relative energy 7.3 kcal/mol
   Rb: 12 Br at 3.89–4.00 Å
   In: 6 Br at 2.78 Å
   Br: 2 In at 2.79 Å, 4 Rb at 3.89–4.00 Å
   Br: 2 In at 2.78 Å, 4 Rb at 3.94 Å
3) Fm-3m, 182.0 Å³ per formula unit, relative energy 3.4 kcal/mol
   Rb: 12 Br at 4.01 Å
   In: 6 Br at 3.01 Å
   In: 6 Br at 2.65 Å
   Br: 2 In at 2.65–3.01 Å, 4 Rb at 4.01 Å